## Crystal structures (computed, ±0.03 eV/atom)

MgCo5SnO12
Space group P1 (No. 1), 19 atoms in the conventional cell
Cell: a = 4.943 Å, b = 4.945 Å, c = 9.262 Å, α = 79.49 °, β = 84.38 °, γ = 60.15 °
Mg ×1 at 0.6744 0.2459 0.2496; neighbours 6 O at 2.09–2.15 Å
Co ×1 at 0.3359 0.8266 0.5129; neighbours 6 O at 1.86–1.94 Å
Co ×1 at 0.3431 0.3332 0.9891; neighbours 6 O at 1.86–1.96 Å
Co ×1 at 0.6777 0.6676 0.9892; neighbours 6 O at 1.86–1.96 Å
Co ×1 at 0.6699 0.1531 0.5318; neighbours 6 O at 1.86–1.92 Å
Co ×1 at 0.0031 0.4921 0.5129; neighbours 6 O at 1.86–1.94 Å
Sn ×1 at 0.0155 0.0060 0.9598; neighbours 6 O at 1.98–2.13 Å
O ×1 at 0.3575 0.6142 0.0999; neighbours 2 Co at 1.90 Å, 1 Mg at 2.09 Å, 1 Sn at 2.13 Å
O ×1 at 0.3862 0.0372 0.8773; neighbours 2 Co at 1.86 Å, 1 Sn at 1.98 Å
O ×1 at 0.6729 0.5086 0.4106; neighbours 3 Co at 1.91–1.94 Å, 1 Mg at 2.15 Å
O ×1 at 0.3537 0.1934 0.4107; neighbours 3 Co at 1.92 Å, 1 Mg at 2.15 Å
O ×1 at 0.6684 0.7813 0.6123; neighbours 3 Co at 1.86 Å
O ×1 at 0.0133 0.1240 0.6190; neighbours 3 Co at 1.88 Å
O ×1 at 0.3234 0.4710 0.6123; neighbours 3 Co at 1.86 Å
O ×1 at 0.6696 0.9767 0.0986; neighbours 2 Co at 1.89–1.96 Å, 1 Sn at 2.08 Å, 1 Mg at 2.11 Å
O ×1 at 0.9965 0.3022 0.0986; neighbours 2 Co at 1.89–1.96 Å, 1 Sn at 2.08 Å, 1 Mg at 2.11 Å
O ×1 at 0.6378 0.4116 0.8774; neighbours 2 Co at 1.86 Å, 1 Sn at 2.02 Å
O ×1 at 0.0131 0.6642 0.8775; neighbours 2 Co at 1.86 Å, 1 Sn at 1.98 Å
O ×1 at 0.9878 0.8786 0.4105; neighbours 3 Co at 1.91–1.94 Å, 1 Mg at 2.14 Å
Volume 193.1 Å³ per formula unit, formation energy -1.335 eV/atom

---

MgCo5SnO12
Space group P1 (No. 1), 19 atoms in the conventional cell
Cell: a = 4.956 Å, b = 4.957 Å, c = 9.343 Å, α = 79.74 °, β = 84.53 °, γ = 60.01 °
Mg ×1 at 0.3453 0.2421 0.2575; neighbours 6 O at 2.11 Å
Co ×1 at 0.6755 0.1570 0.5165; neighbours 6 O at 1.86–1.98 Å
Co ×1 at 0.6831 0.6628 0.9907; neighbours 6 O at 1.87–1.94 Å
Co ×1 at 0.3499 0.3352 0.9736; neighbours 6 O at 1.84–1.92 Å
Co ×1 at 0.3412 0.8225 0.5164; neighbours 6 O at 1.86–1.98 Å
Co ×1 at 0.0065 0.4918 0.5164; neighbours 6 O at 1.86–1.98 Å
Sn ×1 at 0.0164 0.9969 0.9889; neighbours 6 O at 2.03–2.05 Å
O ×1 at 0.6666 0.0250 0.8798; neighbours 2 Co at 1.84–1.87 Å, 1 Sn at 2.03 Å
O ×1 at 0.6492 0.3088 0.1001; neighbours 2 Co at 1.92–1.94 Å, 1 Sn at 2.04 Å, 1 Mg at 2.11 Å
O ×1 at 0.3388 0.1255 0.6131; neighbours 3 Co at 1.88 Å
O ×1 at 0.6734 0.4595 0.6092; neighbours 3 Co at 1.86 Å
O ×1 at 0.3423 0.5136 0.4081; neighbours 3 Co at 1.90–1.98 Å, 1 Mg at 2.11 Å
O ×1 at 0.0222 0.1921 0.4082; neighbours 3 Co at 1.90–1.98 Å, 1 Mg at 2.11 Å
O ×1 at 0.6638 0.8723 0.4080; neighbours 3 Co at 1.90–1.98 Å, 1 Mg at 2.11 Å
O ×1 at 0.3771 0.6809 0.8799; neighbours 2 Co at 1.84–1.87 Å, 1 Sn at 2.03 Å
O ×1 at 0.0103 0.3918 0.8798; neighbours 2 Co at 1.84–1.87 Å, 1 Sn at 2.03 Å
O ×1 at 0.3630 0.9774 0.1002; neighbours 2 Co at 1.92–1.94 Å, 1 Sn at 2.04 Å, 1 Mg at 2.11 Å
O ×1 at 0.0315 0.5949 0.1001; neighbours 2 Co at 1.92–1.94 Å, 1 Sn at 2.05 Å, 1 Mg at 2.11 Å
O ×1 at 0.0065 0.7937 0.6094; neighbours 3 Co at 1.86 Å
Volume 195.6 Å³ per formula unit, formation energy -1.341 eV/atom

---

Mg14CoSnO16
Space group Pmmm (No. 47), 32 atoms in the conventional cell
Cell: a = 4.250 Å, b = 8.519 Å, c = 8.531 Å
Mg ×1 at 0.5000 0.0000 0.5000; neighbours 6 O at 2.03–2.13 Å
Mg ×1 at 0.5000 0.5000 0.5000; neighbours 6 O at 2.01–2.13 Å
Mg ×2 at 0.0000 0.7650 0.0000; neighbours 6 O at 2.00–2.26 Å
Mg ×2 at 0.0000 0.7530 0.5000; neighbours 6 O at 2.10–2.16 Å
Mg ×2 at 0.0000 0.0000 0.7513; neighbours 6 O at 2.12–2.14 Å
Mg ×2 at 0.0000 0.5000 0.7391; neighbours 6 O at 2.04–2.23 Å
Mg ×4 at 0.5000 0.7585 0.7460; neighbours 6 O at 2.06–2.20 Å
Co ×1 at 0.5000 0.0000 0.0000; neighbours 6 O at 2.07–2.23 Å
Sn ×1 at 0.5000 0.5000 0.0000; neighbours 6 O at 2.13–2.26 Å
O ×2 at 0.5000 0.0000 0.7381; neighbours 5 Mg at 2.03–2.13 Å, 1 Co at 2.23 Å
O ×2 at 0.5000 0.5000 0.7351; neighbours 5 Mg at 2.01–2.20 Å, 1 Sn at 2.26 Å
O ×4 at 0.0000 0.7492 0.7511; neighbours 6 Mg at 2.13–2.14 Å
O ×1 at 0.0000 0.0000 0.0000; neighbours 4 Mg at 2.00–2.12 Å, 2 Co at 2.13 Å
O ×1 at 0.0000 0.5000 0.0000; neighbours 2 Sn at 2.13 Å, 4 Mg at 2.23–2.26 Å
O ×1 at 0.0000 0.0000 0.5000; neighbours 6 Mg at 2.10–2.14 Å
O ×1 at 0.0000 0.5000 0.5000; neighbours 6 Mg at 2.04–2.16 Å
O ×2 at 0.5000 0.7573 0.0000; neighbours 1 Co at 2.07 Å, 4 Mg at 2.13–2.17 Å, 1 Sn at 2.19 Å
O ×2 at 0.5000 0.7503 0.5000; neighbours 6 Mg at 2.10–2.13 Å
Volume 308.9 Å³ per formula unit, formation energy -2.780 eV/atom

---

Mg14CoSnO16
Space group P4/mmm (No. 123), 32 atoms in the conventional cell
Cell: a = 8.535 Å, c = 4.253 Å
Mg ×2 at 0.0000 0.5000 0.0000; neighbours 6 O at 2.00–2.13 Å
Mg ×4 at 0.0000 0.2462 0.5000; neighbours 6 O at 2.10–2.17 Å
Mg ×4 at 0.5000 0.2378 0.5000; neighbours 6 O at 2.03–2.24 Å
Mg ×4 at 0.2423 0.2423 0.0000; neighbours 6 O at 2.07–2.20 Å
Co ×1 at 0.0000 0.0000 0.0000; neighbours 6 O at 2.13–2.18 Å
Sn ×1 at 0.5000 0.5000 0.0000; neighbours 6 O at 2.13–2.26 Å
O ×4 at 0.2554 0.0000 0.0000; neighbours 5 Mg at 2.07–2.13 Å, 1 Co at 2.18 Å
O ×4 at 0.2348 0.5000 0.0000; neighbours 5 Mg at 2.00–2.20 Å, 1 Sn at 2.26 Å
O ×4 at 0.2505 0.2505 0.5000; neighbours 6 Mg at 2.13 Å
O ×1 at 0.0000 0.0000 0.5000; neighbours 4 Mg at 2.10 Å, 2 Co at 2.13 Å
O ×2 at 0.0000 0.5000 0.5000; neighbours 6 Mg at 2.03–2.17 Å
O ×1 at 0.5000 0.5000 0.5000; neighbours 2 Sn at 2.13 Å, 4 Mg at 2.24 Å
Volume 309.8 Å³ per formula unit, formation energy -2.778 eV/atom
Same arrangement of atoms: Mg14YNbO16, SrMg14NbO16, LiMg14FeO16, KMg14LaO16

---

Sr2MgCoO4
Space group Pm (No. 6), 8 atoms in the conventional cell
Cell: a = 4.052 Å, b = 3.418 Å, c = 7.685 Å, β = 90.25 °
Sr ×1 at 0.6338 0.5000 0.6667; neighbours 7 O at 2.46–2.70 Å
Sr ×1 at 0.1244 0.0000 0.3333; neighbours 7 O at 2.45–2.66 Å
Mg ×1 at 0.6244 0.5000 0.0843; neighbours 5 O at 2.02–2.04 Å
Co ×1 at 0.1323 0.0000 0.9114; neighbours 5 O at 2.00–2.09 Å
O ×1 at 0.6235 0.5000 0.3466; neighbours 1 Mg at 2.02 Å, 5 Sr at 2.46–2.66 Å
O ×1 at 0.1178 0.0000 0.6514; neighbours 1 Co at 2.00 Å, 5 Sr at 2.45–2.70 Å
O ×1 at 0.1213 0.5000 0.0677; neighbours 2 Mg at 2.02–2.04 Å, 2 Co at 2.09 Å, 2 Sr at 2.66 Å
O ×1 at 0.6224 0.0000 0.9387; neighbours 2 Co at 2.00–2.08 Å, 2 Mg at 2.04 Å, 2 Sr at 2.70 Å
Volume 106.4 Å³ per formula unit, formation energy -2.580 eV/atom

---

SrMgCo4O12
Space group P1 (No. 1), 18 atoms in the conventional cell
Cell: a = 5.292 Å, b = 5.470 Å, c = 7.143 Å, α = 89.83 °, β = 89.55 °, γ = 61.43 °
Sr ×1 at 0.2121 0.8162 0.4998; neighbours 15 O at 2.61–3.38 Å
Mg ×1 at 0.2883 0.6737 1.0000; neighbours 5 O at 1.99–2.24 Å
Co ×1 at 0.8910 0.4646 0.2289; neighbours 6 O at 1.79–2.05 Å
Co ×1 at 0.8945 0.4641 0.7715; neighbours 6 O at 1.78–2.06 Å
Co ×1 at 0.6066 0.0394 0.7730; neighbours 6 O at 1.77–2.07 Å
Co ×1 at 0.6032 0.0400 0.2269; neighbours 6 O at 1.78–2.07 Å
O ×1 at 0.7683 0.2375 0.6836; neighbours 2 Co at 1.78 Å, 1 Sr at 2.71 Å
O ×1 at 0.7362 0.2592 0.3175; neighbours 2 Co at 1.78 Å, 2 Sr at 2.85–3.25 Å
O ×1 at 0.5199 0.7462 0.8085; neighbours 2 Co at 1.86–1.88 Å, 1 Mg at 1.99 Å, 1 Sr at 2.67 Å
O ×1 at 0.9793 0.7528 0.1890; neighbours 2 Co at 1.87 Å, 1 Mg at 1.99 Å, 1 Sr at 2.65 Å
O ×1 at 0.2443 0.2360 0.3123; neighbours 2 Co at 1.78 Å, 2 Sr at 2.73–3.38 Å
O ×1 at 0.2551 0.2545 0.6870; neighbours 2 Co at 1.77–1.79 Å, 2 Sr at 2.85–3.25 Å
O ×1 at 0.5200 0.7473 0.1894; neighbours 2 Co at 1.85–1.87 Å, 1 Mg at 2.00 Å, 1 Sr at 2.66 Å
O ×1 at 0.9791 0.7518 0.8127; neighbours 2 Co at 1.86 Å, 1 Mg at 2.00 Å, 1 Sr at 2.65 Å
O ×1 at 0.8508 0.6030 0.4997; neighbours 1 O at 1.42 Å, 2 Co at 2.05 Å, 2 Sr at 2.67–3.00 Å
O ×1 at 0.9675 0.3105 0.0002; neighbours 2 Co at 1.79 Å
O ×1 at 0.6619 0.8949 0.5001; neighbours 1 O at 1.42 Å, 2 Co at 2.07 Å, 2 Sr at 2.61–2.73 Å
O ×1 at 0.5220 0.2082 1.0000; neighbours 2 Co at 1.81 Å, 1 Mg at 2.24 Å
Volume 181.6 Å³ per formula unit, formation energy -1.230 eV/atom